# Relaxed crystal structures (computed, from a machine-learned potential, ±0.03 eV/atom)

### AgCrTiS4
Space group Cm (No. 8), 14 atoms in the conventional cell
Cell: a = 13.870 Å, b = 3.452 Å, c = 5.928 Å, β = 113.97 °
Ti ×2 at 0.2488 0.0000 0.2252; neighbours 6 S at 2.35–2.50 Å
Cr ×2 at 0.2515 0.5000 0.7646; neighbours 6 S at 2.39–2.43 Å
Ag ×2 at 0.5000 0.0000 0.4935; neighbours 6 S at 2.66–2.73 Å
S ×2 at 0.3631 0.0000 0.0228; neighbours 1 Ti at 2.35 Å, 2 Cr at 2.41 Å, 1 Ag at 2.66 Å
S ×2 at 0.1350 0.5000 0.9793; neighbours 2 Ti at 2.39 Å, 1 Cr at 2.43 Å, 1 Ag at 2.72 Å
S ×2 at 0.3536 0.5000 0.5232; neighbours 1 Cr at 2.39 Å, 2 Ti at 2.48 Å, 2 Ag at 2.73 Å
S ×2 at 0.1482 0.0000 0.4913; neighbours 2 Cr at 2.40 Å, 1 Ti at 2.50 Å, 2 Ag at 2.69 Å
Volume 129.7 Å³ per formula unit, formation energy −0.973 eV/atom

### AgCrTiS4
Space group Pmn2_1 (No. 31), 28 atoms in the conventional cell
Cell: a = 3.447 Å, b = 11.092 Å, c = 12.800 Å
Ti ×2 at 0.5000 0.8013 0.1138; neighbours 6 S at 2.40–2.43 Å
Ti ×2 at 0.5000 0.8224 0.5895; neighbours 6 S at 2.34–2.62 Å
Cr ×2 at 0.0000 0.6934 0.8898; neighbours 6 S at 2.35–2.46 Å
Cr ×2 at 0.0000 0.6613 0.4069; neighbours 6 S at 2.37–2.46 Å
Ag ×2 at 0.0000 0.5055 0.6859; neighbours 8 S at 2.74–3.13 Å
Ag ×2 at 0.5000 0.9916 0.3198; neighbours 8 S at 2.81–3.09 Å
S ×2 at 0.5000 0.7158 0.2883; neighbours 2 Cr at 2.37 Å, 1 Ti at 2.43 Å, 2 Ag at 2.78–3.09 Å
S ×2 at 0.0000 0.7860 0.7150; neighbours 2 Ti at 2.39 Å, 1 Cr at 2.46 Å, 2 Ag at 2.81–3.13 Å
S ×2 at 0.0000 0.6567 0.0709; neighbours 1 Cr at 2.35 Å, 2 Ti at 2.42 Å, 2 Ag at 2.89 Å
S ×2 at 0.5000 0.8381 0.9287; neighbours 1 Ti at 2.40 Å, 2 Cr at 2.41 Å, 2 Ag at 2.91 Å
S ×2 at 0.5000 0.6221 0.5318; neighbours 1 Ti at 2.34 Å, 2 Cr at 2.39 Å, 2 Ag at 2.92 Å
S ×2 at 0.0000 0.8690 0.4642; neighbours 2 Ti at 2.41 Å, 1 Cr at 2.42 Å, 2 Ag at 2.87 Å
S ×2 at 0.5000 0.5495 0.8483; neighbours 3 Cr at 2.41–2.46 Å, 2 Ag at 2.74 Å
S ×2 at 0.0000 0.9514 0.1469; neighbours 3 Ti at 2.43–2.62 Å, 2 Ag at 2.84 Å
Volume 122.3 Å³ per formula unit, formation energy −0.916 eV/atom

### AgCrTiS4
Space group P2/m (No. 10), 7 atoms in the conventional cell
Cell: a = 5.919 Å, b = 3.445 Å, c = 6.422 Å, β = 91.22 °
Ti ×1 at 0.0000 0.5000 0.0000; neighbours 6 S at 2.41 Å
Cr ×1 at 0.5000 0.0000 0.0000; neighbours 6 S at 2.41 Å
Ag ×1 at 0.5000 0.0000 0.5000; neighbours 6 S at 2.65–2.73 Å
S ×2 at 0.8309 0.0000 0.7835; neighbours 2 Ti at 2.42 Å, 1 Cr at 2.43 Å, 1 Ag at 2.65 Å
S ×2 at 0.3294 0.5000 0.7858; neighbours 1 Ti at 2.41 Å, 2 Cr at 2.41 Å, 2 Ag at 2.73 Å
Volume 130.9 Å³ per formula unit, formation energy −0.968 eV/atom

### AgCrTiS4
Space group P1 (No. 1), 28 atoms in the conventional cell
Cell: a = 5.919 Å, b = 6.880 Å, c = 13.642 Å, α = 75.40 °, β = 89.28 °, γ = 89.95 °
Ti ×1 at 0.9630 0.2308 0.2476; neighbours 6 S at 2.32–2.58 Å
Ti ×1 at 0.4405 0.5305 0.2496; neighbours 6 S at 2.33–2.53 Å
Ti ×1 at 0.5215 0.4877 0.7539; neighbours 6 S at 2.30–2.58 Å
Ti ×1 at 0.5533 0.9893 0.7470; neighbours 6 S at 2.36–2.56 Å
Cr ×1 at 0.9446 0.7517 0.2477; neighbours 6 S at 2.37–2.44 Å
Cr ×1 at 0.0561 0.2585 0.7490; neighbours 6 S at 2.37–2.42 Å
Cr ×1 at 0.0565 0.7598 0.7494; neighbours 6 S at 2.37–2.42 Å
Cr ×1 at 0.4396 0.0007 0.2487; neighbours 6 S at 2.37–2.41 Å
Ag ×1 at 0.6014 0.8417 0.9974; neighbours 6 S at 2.58–3.01 Å
Ag ×1 at 0.5551 0.1137 0.5222; neighbours 4 S at 2.37–2.65 Å
Ag ×1 at 0.9308 0.6010 0.4945; neighbours 6 S at 2.62–2.98 Å
Ag ×1 at 0.9712 0.3513 0.0198; neighbours 4 S at 2.38–2.72 Å
S ×1 at 0.1056 0.4469 0.3523; neighbours 2 Ti at 2.40–2.46 Å, 1 Cr at 2.42 Å, 1 Ag at 2.63 Å
S ×1 at 0.2185 0.5621 0.6425; neighbours 1 Ti at 2.34 Å, 2 Cr at 2.42 Å, 1 Ag at 2.62 Å
S ×1 at 0.7720 0.0452 0.1437; neighbours 2 Cr at 2.39 Å, 1 Ti at 2.42 Å, 2 Ag at 2.62–2.90 Å
S ×1 at 0.8898 0.9580 0.8511; neighbours 2 Cr at 2.38 Å, 1 Ti at 2.44 Å, 1 Ag at 2.58 Å
S ×1 at 0.7814 0.5585 0.1449; neighbours 1 Cr at 2.37 Å, 2 Ti at 2.44–2.58 Å, 2 Ag at 2.66–2.72 Å
S ×1 at 0.8812 0.4613 0.8450; neighbours 2 Cr at 2.37 Å, 1 Ag at 2.38 Å, 1 Ti at 2.46 Å
S ×1 at 0.1100 0.9450 0.3564; neighbours 1 Ti at 2.32 Å, 2 Cr at 2.40–2.44 Å, 1 Ag at 2.83 Å
S ×1 at 0.2161 0.0605 0.6450; neighbours 2 Cr at 2.38 Å, 1 Ti at 2.43 Å, 1 Ag at 2.56 Å
S ×1 at 0.2743 0.8130 0.1406; neighbours 1 Ti at 2.35 Å, 2 Cr at 2.40 Å, 1 Ag at 2.70 Å
S ×1 at 0.3785 0.1984 0.8593; neighbours 2 Ti at 2.30–2.56 Å, 1 Cr at 2.42 Å, 1 Ag at 3.01 Å
S ×1 at 0.6069 0.2064 0.3437; neighbours 1 Cr at 2.37 Å, 1 Ag at 2.37 Å, 2 Ti at 2.45–2.49 Å
S ×1 at 0.7272 0.7997 0.6454; neighbours 2 Ti at 2.36–2.58 Å, 1 Cr at 2.40 Å, 2 Ag at 2.60–2.98 Å
S ×1 at 0.6075 0.7053 0.3560; neighbours 1 Ti at 2.33 Å, 2 Cr at 2.41–2.44 Å, 1 Ag at 2.67 Å
S ×1 at 0.7251 0.3155 0.6458; neighbours 1 Cr at 2.40 Å, 2 Ti at 2.42–2.53 Å, 2 Ag at 2.65–2.74 Å
S ×1 at 0.2936 0.3059 0.1436; neighbours 2 Ti at 2.38–2.53 Å, 1 Cr at 2.39 Å, 1 Ag at 2.53 Å
S ×1 at 0.3788 0.7013 0.8578; neighbours 2 Ti at 2.39–2.43 Å, 1 Cr at 2.40 Å, 1 Ag at 2.70 Å
Volume 134.4 Å³ per formula unit, formation energy −0.964 eV/atom

### AgCrTiS4
Space group Pca2_1 (No. 29), 56 atoms in the conventional cell
Cell: a = 11.721 Å, b = 7.127 Å, c = 12.186 Å
Ti ×4 at 0.1205 0.8164 0.3025; neighbours 6 S at 2.26–2.79 Å
Ti ×4 at 0.1006 0.4384 0.6571; neighbours 5 S at 2.28–2.57 Å
Cr ×4 at 0.1390 0.5521 0.0287; neighbours 6 S at 2.34–2.65 Å
Cr ×4 at 0.1422 0.0588 0.0382; neighbours 6 S at 2.34–2.56 Å
Ag ×4 at 0.1017 0.2641 0.3427; neighbours 5 S at 2.48–2.95 Å
Ag ×4 at 0.1170 0.8249 0.7353; neighbours 6 S at 2.52–3.19 Å
S ×4 at 0.0243 0.8064 0.1121; neighbours 2 Ti at 2.34–2.58 Å, 2 Cr at 2.44–2.48 Å
S ×4 at 0.0411 0.4647 0.8397; neighbours 2 Ti at 2.34–2.79 Å, 2 Ag at 2.56–3.00 Å, 1 Cr at 2.65 Å
S ×4 at 0.0001 0.3212 0.0796; neighbours 1 Ti at 2.28 Å, 2 Cr at 2.40–2.56 Å, 1 Ag at 2.56 Å
S ×4 at 0.0256 0.0268 0.8806; neighbours 1 Ti at 2.26 Å, 1 Cr at 2.37 Å, 2 Ag at 2.52–2.60 Å
S ×4 at 0.2457 0.8046 0.4606; neighbours 2 Cr at 2.40–2.43 Å, 1 Ti at 2.42 Å, 1 Ag at 3.19 Å
S ×4 at 0.2286 0.3108 0.5035; neighbours 2 Cr at 2.34–2.39 Å, 1 Ag at 2.48 Å, 1 Ti at 2.57 Å
S ×4 at 0.2223 0.0572 0.2142; neighbours 1 Cr at 2.34 Å, 1 Ti at 2.35 Å, 2 Ag at 2.52–2.57 Å
S ×4 at 0.2184 0.5505 0.2084; neighbours 2 Ti at 2.35–2.49 Å, 1 Cr at 2.38 Å, 2 Ag at 2.77–2.95 Å
Volume 127.3 Å³ per formula unit, formation energy −0.803 eV/atom

### AgCrTiS4
Space group Pmn2_1 (No. 31), 28 atoms in the conventional cell
Cell: a = 8.548 Å, b = 5.830 Å, c = 11.746 Å
Ti ×2 at 0.5000 0.2271 0.2722; neighbours 6 S at 2.28–2.65 Å
Ti ×2 at 0.5000 0.1033 0.0331; neighbours 4 S at 2.18–2.31 Å
Cr ×2 at 0.0000 0.2693 0.7414; neighbours 6 S at 2.38–2.47 Å
Cr ×2 at 0.0000 0.4101 0.9649; neighbours 4 S at 2.10–2.29 Å
Ag ×2 at 0.0000 0.4195 0.3691; neighbours 5 S at 2.54–2.72 Å
Ag ×2 at 0.5000 0.0951 0.6337; neighbours 5 S at 2.54–2.71 Å
S ×4 at 0.1892 0.5061 0.8358; neighbours 2 Cr at 2.29–2.40 Å, 1 Ti at 2.36 Å, 1 Ag at 2.72 Å
S ×4 at 0.3110 0.9822 0.1598; neighbours 2 Ti at 2.31–2.53 Å, 1 Cr at 2.38 Å, 1 Ag at 2.71 Å
S ×2 at 0.0000 0.9847 0.3527; neighbours 1 Ti at 2.18 Å, 2 Ag at 2.54–2.61 Å
S ×2 at 0.5000 0.5312 0.6416; neighbours 1 Cr at 2.10 Å, 2 Ag at 2.54–2.69 Å
S ×2 at 0.5000 0.4760 0.0834; neighbours 2 Ti at 2.25–2.65 Å, 1 Cr at 2.38 Å, 1 Ag at 2.59 Å
S ×2 at 0.0000 0.0351 0.9166; neighbours 2 Cr at 2.26–2.47 Å, 1 Ti at 2.28 Å, 1 Ag at 2.66 Å
Volume 146.3 Å³ per formula unit, formation energy −0.716 eV/atom

### AgCrTiS4
Space group P1 (No. 1), 28 atoms in the conventional cell
Cell: a = 6.088 Å, b = 7.077 Å, c = 12.128 Å, α = 96.93 °, β = 100.49 °, γ = 90.39 °
Ti ×1 at 0.1145 0.3269 0.7337; neighbours 6 S at 2.26–2.92 Å
Ti ×1 at 0.8693 0.6700 0.2616; neighbours 6 S at 2.28–2.84 Å
Ti ×1 at 0.2673 0.8713 0.9813; neighbours 6 S at 2.32–2.66 Å
Ti ×1 at 0.3596 0.4079 0.2574; neighbours 6 S at 2.22–2.77 Å
Cr ×1 at 0.7521 0.1241 0.0143; neighbours 6 S at 2.38–2.58 Å
Cr ×1 at 0.6509 0.5745 0.7506; neighbours 6 S at 2.29–2.67 Å
Cr ×1 at 0.3279 0.9329 0.2486; neighbours 6 S at 2.34–2.46 Å
Cr ×1 at 0.6656 0.0684 0.7490; neighbours 6 S at 2.29–2.48 Å
Ag ×1 at 0.1255 0.7561 0.5219; neighbours 5 S at 2.47–2.69 Å
Ag ×1 at 0.8943 0.2315 0.4825; neighbours 5 S at 2.50–2.65 Å
Ag ×1 at 0.6916 0.6179 0.9986; neighbours 6 S at 2.56–2.86 Å
Ag ×1 at 0.2837 0.4053 0.9937; neighbours 6 S at 2.58–2.81 Å
S ×1 at 0.8618 0.3386 0.8738; neighbours 3 Cr at 2.45–2.58 Å, 1 Ti at 2.49 Å, 2 Ag at 2.67–2.72 Å
S ×1 at 0.1340 0.6682 0.1288; neighbours 1 Cr at 2.39 Å, 3 Ti at 2.47–2.77 Å, 2 Ag at 2.61–2.86 Å
S ×1 at 0.8732 0.8682 0.8849; neighbours 3 Cr at 2.46–2.67 Å, 1 Ti at 2.47 Å, 1 Ag at 2.72 Å
S ×1 at 0.1323 0.1385 0.1186; neighbours 2 Cr at 2.42 Å, 2 Ti at 2.59 Å, 1 Ag at 2.81 Å
S ×1 at 0.5075 0.1967 0.3686; neighbours 1 Ti at 2.22 Å, 1 Cr at 2.35 Å, 1 Ag at 2.50 Å
S ×1 at 0.5029 0.7996 0.6397; neighbours 2 Cr at 2.29 Å, 1 Ag at 2.47 Å
S ×1 at 0.5512 0.7024 0.3499; neighbours 2 Ti at 2.38–2.43 Å, 1 Cr at 2.43 Å
S ×1 at 0.4454 0.2994 0.6511; neighbours 2 Cr at 2.38–2.41 Å, 1 Ti at 2.41 Å
S ×1 at 0.9648 0.0391 0.6504; neighbours 1 Ti at 2.27 Å, 1 Cr at 2.35 Å, 2 Ag at 2.56–2.69 Å
S ×1 at 0.0420 0.9486 0.3545; neighbours 1 Ti at 2.29 Å, 1 Cr at 2.34 Å, 2 Ag at 2.56–2.65 Å
S ×1 at 0.9179 0.5362 0.6312; neighbours 1 Ti at 2.26 Å, 1 Cr at 2.36 Å, 2 Ag at 2.62 Å
S ×1 at 0.0687 0.4562 0.3630; neighbours 2 Ti at 2.28–2.37 Å, 2 Ag at 2.62–2.66 Å
S ×1 at 0.6071 0.9146 0.1250; neighbours 2 Cr at 2.38–2.46 Å, 2 Ti at 2.44–2.84 Å, 1 Ag at 2.56 Å
S ×1 at 0.4016 0.0949 0.8803; neighbours 2 Ti at 2.34–2.92 Å, 2 Cr at 2.43–2.45 Å, 1 Ag at 2.62 Å
S ×1 at 0.6555 0.3842 0.1412; neighbours 1 Cr at 2.40 Å, 2 Ti at 2.48–2.54 Å, 2 Ag at 2.57–2.63 Å
S ×1 at 0.3319 0.6278 0.8458; neighbours 2 Ti at 2.32–2.60 Å, 1 Cr at 2.44 Å, 2 Ag at 2.58–2.61 Å
Volume 127.4 Å³ per formula unit, formation energy −0.854 eV/atom

### AgCrTiS4
Space group Pnma (No. 62), 28 atoms in the conventional cell
Cell: a = 11.824 Å, b = 7.056 Å, c = 6.074 Å
Ti ×4 at 0.2558 0.7500 0.0353; neighbours 6 S at 2.35–2.67 Å
Cr ×4 at 0.5000 0.0000 0.5000; neighbours 6 S at 2.32–2.47 Å
Ag ×4 at 0.3928 0.2500 0.9265; neighbours 4 S at 2.37–2.58 Å
S ×8 at 0.3254 0.9785 0.7117; neighbours 2 Ti at 2.40–2.67 Å, 1 Cr at 2.44 Å, 1 Ag at 2.45 Å
S ×4 at 0.4137 0.7500 0.2692; neighbours 1 Ti at 2.35 Å, 2 Cr at 2.47 Å, 1 Ag at 2.58 Å
S ×4 at 0.4150 0.2500 0.3142; neighbours 2 Cr at 2.32 Å, 1 Ag at 2.37 Å, 1 Ti at 2.43 Å
Volume 126.7 Å³ per formula unit, formation energy −0.884 eV/atom

* * *

# Relaxed crystal structures (±0.7 kcal/mol per atom)

### AgCrZrS4
Space group Pmmn (No. 59), 28 atoms in the conventional cell, origin choice 2
Cell: a = 7.141 Å, b = 12.993 Å, c = 6.112 Å
Zr ×4 at 0.0000 0.0000 0.0000; neighbours 6 S at 2.53–2.55 Å
Cr ×4 at 0.7500 0.9987 0.4989; neighbours 6 S at 2.42–2.47 Å
Ag ×2 at 0.7500 0.7500 0.8291; neighbours 6 S at 2.78 Å
Ag ×2 at 0.7500 0.2500 0.4973; neighbours 6 S at 2.70–2.74 Å
S ×8 at 0.0029 0.1070 0.3491; neighbours 2 Cr at 2.42–2.47 Å, 1 Zr at 2.55 Å, 2 Ag at 2.74–2.78 Å
S ×4 at 0.7500 0.8886 0.1776; neighbours 1 Cr at 2.43 Å, 2 Zr at 2.54 Å, 1 Ag at 2.79 Å
S ×4 at 0.7500 0.1101 0.8235; neighbours 1 Cr at 2.46 Å, 2 Zr at 2.53 Å, 1 Ag at 2.70 Å
Volume 141.8 Å³ per formula unit, formation energy -173 kcal/mol

### AgCrZrS4
Space group Pmn2_1 (No. 31), 28 atoms in the conventional cell
Cell: a = 3.596 Å, b = 11.210 Å, c = 13.090 Å
Zr ×2 at 0.0000 0.8216 0.0971; neighbours 6 S at 2.47–2.70 Å
Zr ×2 at 0.5000 0.6506 0.4073; neighbours 6 S at 2.52–2.57 Å
Cr ×2 at 0.5000 0.7137 0.8840; neighbours 6 S at 2.39–2.44 Å
Cr ×2 at 0.0000 0.8179 0.5967; neighbours 6 S at 2.37–2.52 Å
Ag ×2 at 0.5000 0.5222 0.6985; neighbours 6 S at 2.73–2.94 Å
Ag ×2 at 0.0000 0.9768 0.3244; neighbours 8 S at 2.81–3.23 Å
S ×2 at 0.0000 0.7035 0.2767; neighbours 3 Zr at 2.55–2.70 Å, 2 Ag at 2.73–3.13 Å
S ×2 at 0.5000 0.7691 0.7074; neighbours 3 Cr at 2.37–2.39 Å, 2 Ag at 2.77–3.23 Å
S ×2 at 0.5000 0.6710 0.0632; neighbours 1 Cr at 2.39 Å, 2 Zr at 2.51 Å
S ×2 at 0.0000 0.8572 0.9107; neighbours 2 Cr at 2.44 Å, 1 Zr at 2.47 Å, 2 Ag at 2.82 Å
S ×2 at 0.0000 0.6133 0.5391; neighbours 1 Cr at 2.41 Å, 2 Zr at 2.53 Å, 2 Ag at 2.94 Å
S ×2 at 0.5000 0.8610 0.4760; neighbours 2 Cr at 2.44 Å, 1 Zr at 2.52 Å, 2 Ag at 2.98 Å
S ×2 at 0.0000 0.5719 0.8592; neighbours 2 Cr at 2.42 Å, 1 Zr at 2.57 Å, 2 Ag at 2.82 Å
S ×2 at 0.5000 0.9695 0.1593; neighbours 1 Cr at 2.52 Å, 2 Zr at 2.58 Å, 2 Ag at 2.81 Å
Volume 131.9 Å³ per formula unit, formation energy -168 kcal/mol